Crystal structures (computed, ±1.2 kcal/mol per atom)

### KCdCu7Se2Cl9O8
Space group P6_3/mmc (No. 194), 56 atoms in the conventional cell
Cell: a = 8.762 Å, c = 15.386 Å
K ×2 at 0.0000 0.0000 0.7500; neighbours 6 Cl at 3.11 Å
Cd ×2 at 0.0000 0.0000 0.0000; neighbours 6 Cl at 2.61 Å
Cu ×12 at 0.4527 0.5473 0.5911; neighbours 3 O at 1.89–2.12 Å, 3 Cl at 2.52–2.59 Å
Cu ×2 at 0.3333 0.6667 0.7500; neighbours 2 O at 1.90 Å, 3 Cl at 2.44 Å
Se ×4 at 0.3333 0.6667 0.0983; neighbours 3 O at 1.69 Å
Cl ×6 at 0.0122 0.5061 0.7500; neighbours 3 Cu at 2.44–2.52 Å
Cl ×12 at 0.1385 0.8615 0.8992; neighbours 2 Cu at 2.59 Å, 1 Cd at 2.61 Å, 1 K at 3.11 Å
O ×12 at 0.1383 0.5691 0.0451; neighbours 1 Se at 1.69 Å, 2 Cu at 1.90–2.12 Å
O ×4 at 0.3333 0.6667 0.6263; neighbours 4 Cu at 1.89 Å
Volume 511.5 Å³ per formula unit, formation energy −647 kcal/mol

### FeNiIn
Space group P-3m1 (No. 164), 6 atoms in the conventional cell
Cell: a = 4.262 Å, c = 5.425 Å
In ×2 at 0.3333 0.6667 0.3358; neighbours 5 Fe at 2.57–2.86 Å, 6 Ni at 2.62–3.06 Å, 3 In at 3.04 Å
Fe ×2 at 0.3333 0.6667 0.8621; neighbours 5 In at 2.57–2.86 Å, 6 Ni at 2.57–3.15 Å, 3 Fe at 2.88 Å
Ni ×1 at 0.0000 0.0000 0.0000; neighbours 6 Fe at 2.57 Å, 2 Ni at 2.71 Å, 6 In at 3.06 Å
Ni ×1 at 0.0000 0.0000 0.5000; neighbours 6 In at 2.62 Å, 2 Ni at 2.71 Å, 6 Fe at 3.15 Å
Volume 42.7 Å³ per formula unit, formation energy 8 kcal/mol

### Cr4Si2Br2O7
Space group Pc (No. 7), 60 atoms in the conventional cell
Cell: a = 6.422 Å, b = 12.788 Å, c = 10.489 Å, β = 91.70 °
Cr ×2 at 0.1572 0.3873 0.9102; neighbours 5 O at 1.98–2.45 Å, 1 Br at 2.69 Å
Cr ×2 at 0.1823 0.1392 0.8815; neighbours 4 O at 2.03–2.37 Å, 1 Br at 2.74 Å
Cr ×2 at 0.8202 0.2224 0.0774; neighbours 3 O at 2.00–2.06 Å, 2 Br at 2.59–2.86 Å
Cr ×2 at 0.2189 0.1284 0.3856; neighbours 4 O at 1.99–2.15 Å, 1 Br at 2.81 Å
Cr ×2 at 0.5482 0.2684 0.5800; neighbours 3 O at 2.02–2.13 Å, 2 Br at 2.53–2.83 Å
Cr ×2 at 0.1943 0.6286 0.9023; neighbours 4 O at 1.98–2.10 Å, 1 Br at 2.80 Å
Cr ×2 at 0.8138 0.4631 0.5882; neighbours 3 O at 2.03–2.07 Å, 2 Br at 2.66–2.86 Å
Cr ×2 at 0.5590 0.9554 0.6832; neighbours 3 O at 2.01–2.03 Å, 2 Br at 2.55–2.93 Å
Si ×2 at 0.3258 0.7393 0.6370; neighbours 4 O at 1.60–1.66 Å
Si ×2 at 0.3213 0.4994 0.1470; neighbours 4 O at 1.61–1.67 Å
Si ×2 at 0.0670 0.0055 0.1270; neighbours 4 O at 1.61–1.65 Å
Si ×2 at 0.0585 0.2399 0.6469; neighbours 4 O at 1.60–1.65 Å
Br ×2 at 0.8034 0.6246 0.7759; neighbours 3 Cr at 2.80–2.86 Å
Br ×2 at 0.7405 0.6208 0.4275; neighbours 3 Cr at 2.59–2.69 Å
Br ×2 at 0.5789 0.8667 0.2935; neighbours 3 Cr at 2.55–2.83 Å
Br ×2 at 0.6475 0.8881 0.9465; neighbours 3 Cr at 2.53–2.93 Å
O ×2 at 0.1677 0.7244 0.2804; neighbours 1 Si at 1.61 Å, 2 Cr at 1.98–2.04 Å
O ×2 at 0.1304 0.7627 0.5346; neighbours 1 Si at 1.66 Å, 3 Cr at 2.06–2.33 Å
O ×2 at 0.1245 0.5225 0.0439; neighbours 1 Si at 1.67 Å, 3 Cr at 2.07–2.24 Å
O ×2 at 0.2524 0.4997 0.2929; neighbours 1 Si at 1.61 Å, 2 Cr at 2.01–2.04 Å
O ×2 at 0.8519 0.3050 0.6098; neighbours 1 Si at 1.60 Å, 2 Cr at 2.02–2.05 Å
O ×2 at 0.1492 0.0046 0.9821; neighbours 1 Si at 1.62 Å, 2 Cr at 2.03 Å
O ×2 at 0.3810 0.6184 0.6032; neighbours 2 Si at 1.62 Å, 1 Cr at 2.45 Å
O ×2 at 0.0249 0.8850 0.1759; neighbours 2 Si at 1.64 Å, 1 Cr at 2.37 Å
O ×2 at 0.2269 0.7534 0.0312; neighbours 1 Si at 1.65 Å, 3 Cr at 2.10–2.15 Å
O ×2 at 0.2586 0.7432 0.7827; neighbours 1 Si at 1.60 Å, 2 Cr at 1.98 Å
O ×2 at 0.5207 0.1876 0.1056; neighbours 1 Si at 1.60 Å, 2 Cr at 2.00 Å
O ×2 at 0.2516 0.9543 0.7244; neighbours 1 Si at 1.63 Å, 2 Cr at 2.01–2.03 Å
O ×2 at 0.5106 0.4238 0.6127; neighbours 1 Si at 1.61 Å, 2 Cr at 2.03 Å
O ×2 at 0.8603 0.9254 0.6437; neighbours 1 Si at 1.61 Å, 2 Cr at 2.03 Å
Volume 215.2 Å³ per formula unit, formation energy −768 kcal/mol

### Tl2Re3S6
Space group C2/c (No. 15), 88 atoms in the conventional cell
Cell: a = 16.585 Å, b = 9.560 Å, c = 11.778 Å, β = 90.42 °
Tl ×4 at 0.5000 0.0907 0.2500; neighbours 6 S at 3.00–3.54 Å
Tl ×4 at 0.5000 0.7054 0.2500; neighbours 8 S at 3.04–3.37 Å
Tl ×8 at 0.3919 0.7521 0.5155; neighbours 7 S at 2.97–3.40 Å
Re ×8 at 0.1568 0.8498 0.0236; neighbours 5 S at 2.40–2.46 Å, 4 Re at 2.60 Å
Re ×8 at 0.2939 0.8252 0.1312; neighbours 5 S at 2.39–2.45 Å, 4 Re at 2.61–2.62 Å
Re ×8 at 0.2084 0.6034 0.0836; neighbours 5 S at 2.39–2.46 Å, 4 Re at 2.60–2.62 Å
S ×8 at 0.0319 0.0269 0.5746; neighbours 1 S at 2.11 Å, 1 Re at 2.46 Å, 3 Tl at 3.08–3.24 Å
S ×8 at 0.1623 0.9097 0.8264; neighbours 3 Re at 2.39–2.41 Å, 1 Tl at 3.04 Å
S ×8 at 0.2571 0.5472 0.4339; neighbours 3 Re at 2.41 Å, 2 Tl at 3.12–3.19 Å
S ×8 at 0.3329 0.7223 0.7820; neighbours 3 Re at 2.39 Å, 2 Tl at 3.31 Å
S ×8 at 0.4156 0.8635 0.0230; neighbours 3 Re at 2.42 Å, 3 Tl at 3.37–3.54 Å
S ×8 at 0.3554 0.9153 0.3064; neighbours 2 Re at 2.45 Å, 3 Tl at 2.97–3.20 Å
Volume 233.4 Å³ per formula unit, formation energy −137 kcal/mol

### MgSnF5
Space group P-1 (No. 2), 28 atoms in the conventional cell
Cell: a = 5.104 Å, b = 8.458 Å, c = 9.659 Å, α = 107.26 °, β = 92.85 °, γ = 90.61 °
Mg ×2 at 0.5850 0.1554 0.9744; neighbours 5 F at 1.90–1.98 Å
Mg ×2 at 0.5384 0.2895 0.4455; neighbours 6 F at 1.89–2.22 Å
Sn ×2 at 0.1177 0.3752 0.2142; neighbours 6 F at 1.90–2.02 Å
Sn ×2 at 0.1300 0.1216 0.6945; neighbours 4 F at 2.09–2.54 Å
F ×2 at 0.4233 0.3574 0.0949; neighbours 1 Sn at 1.97 Å, 1 Mg at 1.98 Å
F ×2 at 0.7184 0.0977 0.4535; neighbours 1 Mg at 1.89 Å, 1 Sn at 2.16 Å
F ×2 at 0.3305 0.4976 0.3979; neighbours 1 Sn at 2.02 Å, 2 Mg at 2.06–2.22 Å
F ×2 at 0.7104 0.9978 0.0689; neighbours 2 Mg at 1.92 Å
F ×2 at 0.2598 0.2543 0.5582; neighbours 1 Mg at 1.91 Å, 1 Sn at 2.09 Å
F ×2 at 0.9264 0.2619 0.0316; neighbours 1 Mg at 1.93 Å, 1 Sn at 1.95 Å
F ×2 at 0.5124 0.1852 0.7886; neighbours 1 Mg at 1.90 Å, 1 Sn at 2.11 Å
F ×2 at 0.8175 0.3436 0.3235; neighbours 1 Sn at 1.96 Å, 1 Mg at 2.02 Å
F ×2 at 0.2900 0.1917 0.2662; neighbours 1 Sn at 1.97 Å, 1 Mg at 2.05 Å
F ×2 at 0.9915 0.4178 0.8041; neighbours 2 Sn at 1.90–2.54 Å
Volume 99.4 Å³ per formula unit, formation energy −493 kcal/mol

### Li2Ni3SbO8
Space group P4_332 (No. 212), 56 atoms in the conventional cell
Cell: a = 8.235 Å
Li ×8 at 0.4998 0.4998 0.4998; neighbours 4 O at 1.95–2.00 Å
Ni ×12 at 0.6220 0.6280 0.1250; neighbours 6 O at 1.92–2.03 Å
Sb ×4 at 0.6250 0.3750 0.8750; neighbours 6 O at 1.99 Å
O ×24 at 0.6050 0.6152 0.8789; neighbours 2 Ni at 1.92–2.03 Å, 1 Li at 1.95 Å, 1 Sb at 1.99 Å
O ×8 at 0.6097 0.1097 0.3903; neighbours 3 Ni at 1.92 Å, 1 Li at 2.00 Å
Volume 139.6 Å³ per formula unit, formation energy −483 kcal/mol